Crystal structures (calculated, ±5 kJ/mol per atom)

Mg3Cu
Space group Pmm2 (No. 25), 4 atoms in the conventional cell
Cell: a = 3.110 Å, b = 4.720 Å, c = 5.125 Å
Mg ×1 at 0.5000 0.5000 0.6760; neighbours 8 Mg at 2.95–3.11 Å, 4 Cu at 2.95–3.04 Å
Mg ×1 at 0.5000 0.0000 0.3172; neighbours 8 Mg at 2.89–3.11 Å, 4 Cu at 2.93 Å
Mg ×1 at 0.0000 0.0000 0.8409; neighbours 2 Cu at 2.89 Å, 10 Mg at 2.89–3.11 Å
Cu ×1 at 0.0000 0.5000 0.1659; neighbours 10 Mg at 2.89–3.04 Å, 2 Cu at 3.11 Å
Volume 75.2 Å³ per formula unit, formation energy 23 kJ/mol

---

MgCu
Space group Pm-3m (No. 221), 2 atoms in the conventional cell
Cell: a = 3.129 Å
Mg ×1 at 0.5000 0.5000 0.5000; neighbours 8 Cu at 2.71 Å, 6 Mg at 3.13 Å
Cu ×1 at 0.0000 0.0000 0.0000; neighbours 8 Mg at 2.71 Å, 6 Cu at 3.13 Å
Volume 30.6 Å³ per formula unit, formation energy -15 kJ/mol
Same arrangement of atoms: MgCd, ZrCo, TaCo, LiAu

---

Mg3Cu
Space group Immm (No. 71), 8 atoms in the conventional cell
Cell: a = 3.247 Å, b = 4.786 Å, c = 9.680 Å
Mg ×4 at 0.5000 0.0000 0.7152; neighbours 2 Cu at 2.64 Å, 10 Mg at 2.97–3.25 Å
Mg ×2 at 0.0000 0.0000 0.0000; neighbours 4 Cu at 2.89 Å, 10 Mg at 3.17–3.25 Å
Cu ×2 at 0.0000 0.0000 0.5000; neighbours 8 Mg at 2.64–2.89 Å, 2 Cu at 3.25 Å
Volume 75.2 Å³ per formula unit, formation energy -1 kJ/mol

---

MgCu3
Space group I4/mmm (No. 139), 8 atoms in the conventional cell
Cell: a = 3.747 Å, c = 7.456 Å
Mg ×2 at 0.5000 0.5000 0.5000; neighbours 12 Cu at 2.64 Å
Cu ×2 at 0.5000 0.5000 0.0000; neighbours 8 Cu at 2.64 Å, 4 Mg at 2.65 Å
Cu ×4 at 0.5000 0.0000 0.7500; neighbours 8 Cu at 2.64 Å, 4 Mg at 2.64 Å
Volume 52.3 Å³ per formula unit, formation energy -20 kJ/mol
Same arrangement of atoms: Ir3Pb, Cr3Ni, Cd3Al, NaHo3

---

Mg15Cu
Space group P-6m2 (No. 187), 16 atoms in the conventional cell
Cell: a = 6.281 Å, c = 10.142 Å
Mg ×1 at 0.0000 0.0000 0.0000; neighbours 12 Mg at 3.14–3.18 Å
Mg ×3 at 0.4974 0.9947 0.5000; neighbours 10 Mg at 3.05–3.19 Å, 2 Cu at 3.14 Å
Mg ×3 at 0.5015 0.0031 0.0000; neighbours 12 Mg at 3.10–3.21 Å
Mg ×6 at 0.3262 0.1631 0.7396; neighbours 1 Cu at 3.01 Å, 11 Mg at 3.05–3.21 Å
Mg ×2 at 0.3333 0.6667 0.7527; neighbours 12 Mg at 3.10–3.14 Å
Cu ×1 at 0.0000 0.0000 0.5000; neighbours 12 Mg at 3.01–3.14 Å
Volume 346.5 Å³ per formula unit, formation energy 32 kJ/mol
Same arrangement of atoms: Mg15Cd

---

Mg5Cu
Space group P-62m (No. 189), 6 atoms in the conventional cell
Cell: a = 5.330 Å, c = 4.849 Å
Mg ×2 at 0.6667 0.3333 0.0000; neighbours 9 Mg at 3.03–3.08 Å, 3 Cu at 3.08 Å
Mg ×3 at 0.3158 0.0000 0.5000; neighbours 10 Mg at 2.92–3.16 Å, 2 Cu at 2.95 Å
Cu ×1 at 0.0000 0.0000 0.0000; neighbours 12 Mg at 2.95–3.08 Å
Volume 119.3 Å³ per formula unit, formation energy 20 kJ/mol
Same arrangement of atoms: Mg5Sn, Mg5Ag, ScHf5, LiMg5

Crystal structures (±0.05 eV/atom)

### Mg6MnCu
Space group Amm2 (No. 38), 16 atoms in the conventional cell
Cell: a = 4.842 Å, b = 6.144 Å, c = 10.592 Å
Mg ×4 at 0.5000 0.7484 0.0828; neighbours 8 Mg at 3.01–3.09 Å, 2 Cu at 3.05–3.08 Å, 2 Mn at 3.05–3.07 Å
Mg ×4 at 0.0000 0.7462 0.9124; neighbours 8 Mg at 2.95–3.17 Å, 2 Cu at 2.97 Å, 2 Mn at 3.00 Å
Mg ×2 at 0.0000 0.5000 0.1707; neighbours 2 Mn at 2.96 Å, 10 Mg at 3.00–3.13 Å
Mg ×2 at 0.0000 0.5000 0.6734; neighbours 10 Mg at 2.95–3.17 Å, 2 Cu at 2.96 Å
Mn ×2 at 0.5000 0.5000 0.3322; neighbours 10 Mg at 2.96–3.07 Å, 2 Cu at 3.07 Å
Cu ×2 at 0.5000 0.5000 0.8340; neighbours 10 Mg at 2.96–3.08 Å, 2 Mn at 3.07 Å
Volume 157.6 Å³ per formula unit, formation energy 0.088 eV/atom

### MgCu2Mn3O8
Space group P4_332 (No. 212), 56 atoms in the conventional cell
Cell: a = 8.252 Å
Mg ×4 at 0.3750 0.1250 0.8750; neighbours 6 O at 2.07 Å
Mn ×12 at 0.8696 0.1250 0.3804; neighbours 6 O at 1.90–1.95 Å
Cu ×8 at 0.9934 0.5066 0.4934; neighbours 4 O at 1.98–2.01 Å
O ×24 at 0.1068 0.9009 0.6236; neighbours 2 Mn at 1.90–1.92 Å, 1 Cu at 1.98 Å, 1 Mg at 2.07 Å
O ×8 at 0.1343 0.3657 0.6343; neighbours 3 Mn at 1.95 Å, 1 Cu at 2.01 Å
Volume 140.5 Å³ per formula unit, formation energy -1.821 eV/atom

### MgCu2Mn3O8
Space group P1 (No. 1), 14 atoms in the conventional cell
Cell: a = 5.153 Å, b = 5.641 Å, c = 5.643 Å, α = 119.12 °, β = 95.48 °, γ = 91.90 °
Mg ×1 at 0.0051 0.4972 0.4938; neighbours 6 O at 2.01–2.11 Å
Mn ×1 at 0.4954 0.0045 0.0029; neighbours 6 O at 1.91–2.30 Å
Mn ×1 at 0.0047 0.7565 0.0252; neighbours 6 O at 1.83–1.99 Å, 1 Mn at 2.76 Å
Mn ×1 at 0.9905 0.2386 0.9591; neighbours 6 O at 1.85–2.27 Å, 1 Mn at 2.76 Å
Cu ×1 at 0.5267 0.7282 0.4451; neighbours 5 O at 1.90–2.28 Å
Cu ×1 at 0.4703 0.2768 0.5634; neighbours 5 O at 1.90–2.21 Å
O ×1 at 0.8493 0.1026 0.1915; neighbours 3 Mn at 1.94–1.99 Å, 1 Mg at 2.11 Å
O ×1 at 0.1521 0.8926 0.8022; neighbours 3 Mn at 1.91–1.96 Å, 1 Mg at 2.11 Å
O ×1 at 0.1330 0.4200 0.7953; neighbours 2 Mn at 1.85–1.89 Å, 1 Mg at 2.01 Å, 1 Cu at 2.21 Å
O ×1 at 0.8745 0.5903 0.2039; neighbours 2 Mn at 1.83–1.94 Å, 1 Mg at 2.01 Å, 1 Cu at 2.28 Å
O ×1 at 0.6223 0.0943 0.7432; neighbours 2 Cu at 1.90–1.93 Å, 2 Mn at 1.93–2.06 Å
O ×1 at 0.6993 0.6240 0.7348; neighbours 2 Cu at 1.99–2.12 Å, 2 Mn at 1.99–2.30 Å, 1 Mg at 2.09 Å
O ×1 at 0.3344 0.3816 0.2960; neighbours 2 Cu at 1.90–1.95 Å, 1 Mg at 2.07 Å, 2 Mn at 2.21–2.27 Å
O ×1 at 0.3424 0.8928 0.2437; neighbours 2 Mn at 1.93–1.97 Å, 2 Cu at 1.98–2.06 Å
Volume 142.1 Å³ per formula unit, formation energy -1.747 eV/atom